Rb3SbX6 (Fm-3m), X = Cl, Br and I (computed, machine-learned potential, ±3 kJ/mol per atom)

| compound | a (Å) | formation energy from the elements (kJ/mol) |
| --- | --- | --- |
| Rb3SbCl6 | 11.251 | -1634 |
| Rb3SbBr6 | 11.798 | -1339 |
| Rb3SbI6 | 12.623 | -1019 |

* * *

SrE3 (Pm-3m), E = Pr, Sm, Eu and Yb (±0.05 eV per atom)

| compound | a (Å) | shortest distance from E (Å) | formation energy (eV per formula unit) |
| --- | --- | --- | --- |
| SrPr3 | 5.298 | 3.75 | 0.77 |
| SrSm3 | 5.325 | 3.77 | 0.83 |
| SrEu3 | 5.841 | 4.13 | 0.04 |
| SrYb3 | 5.616 | 3.97 | 0.10 |

* * *

Rb3YM6 (Fm-3m), M = F, Cl, Br and I (±0.03 eV per atom)

compound: Rb3YF6, Rb3YCl6, Rb3YBr6, Rb3YI6
a (Å): 9.505, 11.241, 11.815, 12.673
volume per formula unit (Å³): 214.7, 355.1, 412.3, 508.9
energy of formation (eV per formula unit): -35.13, -24.05, -20.35, -16.07

* * *

RbAgA3 (Pm-3m), A = F, Cl and Br (±0.03 eV/atom)

compound: RbAgF3, RbAgCl3, RbAgBr3
a (Å): 4.309, 5.015, 5.286
volume per formula unit (Å³): 80.0, 126.1, 147.7
A–Ag distance (Å): 2.15, 2.51, 2.64
formation energy from the elements (eV/atom): −1.901, −1.212, −0.974